Polymorphs of As4N2Cl2O7 (calculated, machine-learned potential, ±10 kJ/mol)

A) P-1, 301.0 Å³ per formula unit, relative energy 0.4 kJ/mol
   As: 3 O at 1.74–1.77 Å, 1 Cl at 2.48 Å
   As: 3 O at 1.78–1.81 Å
   N: 1 N at 1.10 Å
   Cl: 1 As at 2.48 Å
   O: 2 As at 1.74–1.81 Å
   O: 2 As at 1.74–1.81 Å
   O: 2 As at 1.77 Å
B) P-1, 298.4 Å³ per formula unit, relative energy 0.0 kJ/mol
   As: 3 O at 1.78–1.81 Å
   As: 3 O at 1.74–1.77 Å, 1 Cl at 2.48 Å
   N: 1 N at 1.10 Å
   Cl: 1 As at 2.48 Å
   O: 2 As at 1.74–1.81 Å
   O: 2 As at 1.77 Å
   O: 2 As at 1.74–1.81 Å

Polymorphs of As4S3 (±7 meV/atom)

1) Pnma, 177.3 Å³ per formula unit, relative energy 0 meV/atom; a = 11.110 Å, b = 9.731 Å, c = 6.558 Å
   As (0.570, 0.622, 0.207): 1 S at 2.23 Å, 2 As at 2.47–2.50 Å
   As (0.088, 0.250, 0.892): 1 S at 2.23 Å, 2 As at 2.47 Å
   As (0.814, 0.250, 0.176): 3 S at 2.24 Å
   S (0.985, 0.750, 0.792): 2 As at 2.23 Å
   S (0.702, 0.577, 0.453): 2 As at 2.23 Å
2) Pnma, 179.8 Å³ per formula unit, relative energy 1 meV/atom; a = 9.035 Å, b = 7.940 Å, c = 10.028 Å
   As (0.147, 0.093, 0.281): 1 S at 2.23 Å, 2 As at 2.48 Å
   As (0.478, 0.250, 0.069): 1 S at 2.23 Å, 2 As at 2.48 Å
   As (0.845, 0.250, 0.936): 3 S at 2.24 Å
   S (0.605, 0.250, 0.878): 2 As at 2.23–2.25 Å
   S (0.163, 0.962, 0.916): 2 As at 2.23 Å

Polymorphs of As5Te7I

A) Cm, 377.4 Å³ per formula unit, energy above the lowest 14 meV/atom
   Te: 2 to 3 As at 2.65–3.04 Å
   As: 0 to 1 I at 2.68 Å, 2 to 6 Te at 2.65–3.04 Å
   I: 1 As at 2.68 Å

B) Cm, 373.6 Å³ per formula unit, energy above the lowest 0 meV/atom
   Te: 2 to 3 As at 2.64–3.07 Å
   As: 3 to 6 Te at 2.64–3.07 Å, 0 to 2 I at 2.99–3.08 Å
   I: 3 As at 2.99–3.08 Å

C) P1, 375.5 Å³ per formula unit, energy above the lowest 107 meV/atom
   Te: 1 to 3 As at 2.62–3.04 Å, 1 to 2 Te at 2.84–3.19 Å
   As: 0 to 1 As at 2.48–2.56 Å, 2 to 4 Te at 2.62–3.04 Å